## Polymorphs of AsNO2F6 (computed, ±7 meV/atom)

A) P-1, 125.7 Å³ per formula unit, energy above the lowest 0 meV/atom; a = 4.888 Å, b = 5.017 Å, c = 5.378 Å, α = 106.3 °, β = 90.5 °, γ = 96.6 °
   As (0.000, 0.000, 0.000): 6 F at 1.71–1.73 Å
   N (0.500, 0.500, 0.500): 2 O at 1.11 Å
   O (0.414, 0.326, 0.579): 1 N at 1.11 Å
   F (0.700, 0.770, 0.947): 1 As at 1.73 Å
   F (0.867, 0.177, 0.806): 1 As at 1.71 Å
   F (0.135, 0.786, 0.730): 1 As at 1.73 Å
B) P2/m, 124.4 Å³ per formula unit, energy above the lowest 2 meV/atom; a = 4.827 Å, b = 5.339 Å, c = 4.836 Å, β = 93.6 °
   As (0.500, 0.000, 0.000): 6 F at 1.71 Å
   N (0.000, 0.500, 0.500): 2 O at 1.11 Å
   O (0.160, 0.500, 0.344): 1 N at 1.11 Å
   F (0.314, 0.770, 0.820): 1 As at 1.73 Å
   F (0.261, 0.000, 0.247): 1 As at 1.71 Å


## Polymorphs of AsS

1) P1, 49.8 Å³ per formula unit, relative energy 107 meV/atom; a = 5.029 Å, b = 6.504 Å, c = 10.305 Å, α = 94.4 °, β = 103.2 °, γ = 112.3 °
   As: 1 to 3 S at 2.24–2.32 Å, 0 to 2 As at 2.49–2.55 Å
   S: 2 As at 2.24–2.32 Å

2) P2_1/c, 48.5 Å³ per formula unit, relative energy 0 meV/atom; a = 6.522 Å, b = 13.525 Å, c = 9.593 Å, β = 113.4 °
   As: 2 S at 2.24–2.26 Å, 1 As at 2.56 Å
   S: 2 As at 2.24–2.26 Å

3) P1, 50.5 Å³ per formula unit, relative energy 257 meV/atom; a = 6.692 Å, b = 9.604 Å, c = 19.820 Å, α = 82.4 °, β = 86.1 °, γ = 73.9 °
   As: 0 to 3 S at 2.08–2.66 Å, 0 to 3 As at 2.45–2.62 Å
   S: 0 to 2 S at 2.02–2.07 Å, 0 to 2 As at 2.08–2.66 Å

4) C2/c, 48.8 Å³ per formula unit, relative energy 5 meV/atom; a = 9.896 Å, b = 9.184 Å, c = 8.807 Å, β = 102.8 °
   As: 2 S at 2.23 Å, 1 As at 2.57 Å
   S: 2 As at 2.23 Å

5) P2_1/c, 48.6 Å³ per formula unit, relative energy 25 meV/atom; a = 9.854 Å, b = 9.516 Å, c = 8.369 Å, β = 97.9 °
   As: 1 to 3 S at 2.21–2.28 Å, 0 to 2 As at 2.49–2.51 Å
   S: 2 As at 2.21–2.28 Å

6) P1, 46.0 Å³ per formula unit, relative energy 171 meV/atom; a = 6.092 Å, b = 6.217 Å, c = 8.326 Å, α = 85.9 °, β = 88.4 °, γ = 61.4 °
   As: 1 to 4 S at 2.19–2.46 Å, 1 to 2 As at 2.50–2.54 Å
   S: 2 As at 2.19–2.46 Å

7) P1, 52.1 Å³ per formula unit, relative energy 192 meV/atom; a = 6.780 Å, b = 8.013 Å, c = 23.669 Å, α = 91.3 °, β = 94.2 °, γ = 102.8 °
   As: 0 to 3 S at 2.24–2.33 Å, 0 to 3 As at 2.30–2.57 Å
   S: 0 to 2 As at 2.24–2.33 Å, 0 to 2 S at 2.06–2.11 Å

8) Pbcn, 43.1 Å³ per formula unit, relative energy 25 meV/atom; a = 7.434 Å, b = 10.215 Å, c = 18.162 Å
   As: 1 to 3 S at 2.26–2.33 Å, 0 to 2 As at 2.50–2.53 Å
   S: 2 As at 2.26–2.33 Å


## Polymorphs of AsSClOF8 (±1.9 kcal/mol)

A) P2_1/c, 172.4 Å³ per formula unit, relative energy 0.0 kcal/mol; a = 8.142 Å, b = 8.668 Å, c = 12.147 Å, β = 126.5 °
   As: 6 F at 1.71–1.73 Å
   S: 1 O at 1.38 Å, 2 F at 1.49 Å, 1 Cl at 1.88 Å
   Cl: 1 S at 1.88 Å
   O: 1 S at 1.38 Å
   F: 0 to 1 S at 1.49 Å, 0 to 1 As at 1.71–1.73 Å

B) P2_1, 172.6 Å³ per formula unit, relative energy 0.5 kcal/mol; a = 8.118 Å, b = 8.765 Å, c = 9.766 Å, β = 96.6 °
   As: 6 F at 1.71–1.74 Å
   S: 1 O at 1.38 Å, 2 F at 1.49 Å, 1 Cl at 1.88 Å
   Cl: 1 S at 1.88 Å
   O: 1 S at 1.38 Å
   F: 0 to 1 As at 1.71–1.74 Å, 0 to 1 S at 1.49 Å


## Polymorphs of Au2Al (±1.9 kJ/mol)

1) Pnnm, 47.7 Å³ per formula unit, relative energy 0.1 kJ/mol; a = 8.832 Å, b = 16.901 Å, c = 3.199 Å
   Al (0.000, 0.500, 0.500): 10 Au at 2.69–3.05 Å
   Al (0.980, 0.702, 0.500): 9 Au at 2.66–2.76 Å
   Al (0.027, 0.901, 0.500): 9 Au at 2.64–2.79 Å
   Au (0.344, 0.514, 0.500): 5 Al at 2.69–3.05 Å, 8 Au at 2.79–3.20 Å
   Au (0.359, 0.687, 0.500): 4 Al at 2.65–2.69 Å, 8 Au at 2.77–3.20 Å
   Au (0.327, 0.904, 0.500): 5 Al at 2.64–2.76 Å, 7 Au at 2.75–3.20 Å
   Au (0.363, 0.106, 0.500): 4 Al at 2.66–2.69 Å, 8 Au at 2.75–3.20 Å
   Au (0.331, 0.288, 0.500): 5 Al at 2.73–2.79 Å, 8 Au at 2.77–3.20 Å
2) I4/mmm, 47.7 Å³ per formula unit, relative energy 2.4 kJ/mol; a = 3.297 Å, c = 8.774 Å
   Al (0.000, 0.000, 0.000): 10 Au at 2.70–3.02 Å
   Au (0.000, 0.000, 0.656): 5 Al at 2.70–3.02 Å, 9 Au at 2.74–3.30 Å
3) Pnma, 47.8 Å³ per formula unit, relative energy 0.0 kJ/mol; a = 6.732 Å, b = 3.210 Å, c = 8.858 Å
   Al (0.869, 0.750, 0.725): 9 Au at 2.62–2.80 Å
   Au (0.352, 0.750, 0.078): 5 Al at 2.69–2.80 Å, 8 Au at 2.77–3.21 Å
   Au (0.910, 0.750, 0.112): 4 Al at 2.62–2.66 Å, 8 Au at 2.77–3.21 Å


## Polymorphs of Au2Pb (±0.5 kcal/mol)

1) Fd-3m, 61.6 Å³ per formula unit, relative energy 0.4 kcal/mol; a = 7.900 Å; origin choice 2
   Pb (0.125, 0.625, 0.625): 12 Au at 3.27 Å, 4 Pb at 3.42 Å
   Au (0.750, 0.250, 0.000): 6 Au at 2.79 Å, 6 Pb at 3.27 Å
2) Pbcn, 61.4 Å³ per formula unit, relative energy 0.0 kcal/mol; a = 7.813 Å, b = 5.590 Å, c = 11.245 Å
   Pb (0.372, 0.522, 0.125): 10 Au at 2.99–3.49 Å, 4 Pb at 3.38–3.46 Å
   Au (0.000, 0.479, 0.250): 6 Au at 2.79–2.83 Å, 6 Pb at 3.08–3.49 Å
   Au (0.281, 0.298, 0.374): 6 Au at 2.78–2.85 Å, 4 Pb at 2.99–3.41 Å
   Au (0.000, 0.500, 0.000): 6 Au at 2.78–2.85 Å, 6 Pb at 3.18–3.39 Å


## Polymorphs of Au2ZnCd (±3 kJ/mol)

1) P4/mmm, 66.5 Å³ per formula unit, relative energy 0.0 kJ/mol
   Zn: 8 Au at 2.69 Å
   Cd: 8 Au at 2.90 Å, 4 Cd at 3.12 Å
   Au: 4 Zn at 2.69 Å, 4 Cd at 2.90 Å, 5 Au at 3.06–3.12 Å

2) I4/mmm, 67.0 Å³ per formula unit, relative energy 17.4 kJ/mol
   Zn: 8 Au at 2.80 Å, 4 Cd at 3.14 Å
   Cd: 8 Au at 2.80 Å, 4 Zn at 3.14 Å
   Au: 4 Cd at 2.80 Å, 4 Zn at 2.80 Å, 4 Au at 3.14 Å